## Crystal structures (computed, from a machine-learned potential, ±0.7 kcal/mol per atom)

### Li3SnB2O6
Space group P-1 (No. 2), 24 atoms in the conventional cell
Cell: a = 4.917 Å, b = 7.135 Å, c = 7.875 Å, α = 69.05 °, β = 87.49 °, γ = 89.91 °
Li ×2 at 0.1768 0.9113 0.9384; neighbours 4 O at 1.93–2.01 Å
Li ×2 at 0.3221 0.0615 0.2491; neighbours 4 O at 1.89–2.18 Å
Li ×2 at 0.3362 0.7617 0.6160; neighbours 4 O at 1.88–2.08 Å
Sn ×2 at 0.1227 0.5507 0.3285; neighbours 4 O at 1.97–2.21 Å, 1 Sn at 2.76 Å
B ×2 at 0.1605 0.1313 0.5733; neighbours 3 O at 1.34–1.41 Å
B ×2 at 0.3522 0.3149 0.8940; neighbours 3 O at 1.33–1.40 Å
O ×2 at 0.1090 0.8323 0.3851; neighbours 1 B at 1.40 Å, 2 Li at 1.89–2.08 Å, 1 Sn at 2.21 Å
O ×2 at 0.2311 0.4845 0.7733; neighbours 1 B at 1.40 Å, 1 Li at 1.98 Å, 1 Sn at 2.00 Å
O ×2 at 0.2100 0.1561 0.0056; neighbours 1 B at 1.33 Å, 3 Li at 1.90–2.01 Å
O ×2 at 0.2733 0.2598 0.4032; neighbours 1 B at 1.41 Å, 2 Li at 1.93–2.18 Å, 1 Sn at 2.09 Å
O ×2 at 0.3057 0.9856 0.6881; neighbours 1 B at 1.34 Å, 3 Li at 1.88–1.93 Å
O ×2 at 0.3621 0.6823 0.1118; neighbours 1 B at 1.40 Å, 1 Sn at 1.97 Å, 1 Li at 1.97 Å
Volume 128.9 Å³ per formula unit, formation energy -652 kcal/mol

---

### Li3SnB5O10
Space group P-1 (No. 2), 38 atoms in the conventional cell
Cell: a = 6.775 Å, b = 6.811 Å, c = 9.412 Å, α = 86.42 °, β = 89.98 °, γ = 76.61 °
Li ×2 at 0.0830 0.6389 0.2756; neighbours 4 O at 1.91–2.25 Å
Li ×2 at 0.7334 0.0225 0.2484; neighbours 4 O at 1.88–2.10 Å
Li ×2 at 1.0000 0.2258 0.4528; neighbours 4 O at 1.91–2.20 Å
Sn ×2 at 0.2769 0.5380 0.8720; neighbours 3 O at 2.10–2.14 Å
B ×2 at 0.2328 0.9189 0.0522; neighbours 3 O at 1.34–1.39 Å
B ×2 at 0.2976 0.9025 0.3070; neighbours 4 O at 1.45–1.48 Å
B ×2 at 0.3750 0.7115 0.5427; neighbours 3 O at 1.35–1.38 Å
B ×2 at 0.1430 0.2217 0.1763; neighbours 3 O at 1.36–1.39 Å
B ×2 at 0.6521 0.7718 0.4032; neighbours 3 O at 1.33–1.40 Å
O ×2 at 0.2311 0.8398 0.9251; neighbours 1 B at 1.34 Å, 1 Li at 1.88 Å, 1 Sn at 2.10 Å
O ×2 at 0.2412 0.7902 0.4312; neighbours 2 B at 1.38–1.46 Å, 2 Li at 1.99–2.25 Å
O ×2 at 0.2476 0.8060 0.1797; neighbours 2 B at 1.37–1.48 Å, 1 Li at 1.95 Å
O ×2 at 0.2875 0.6962 0.6700; neighbours 1 B at 1.35 Å, 2 Li at 2.08–2.20 Å, 1 Sn at 2.14 Å
O ×2 at 0.0393 0.4181 0.1710; neighbours 1 B at 1.36 Å, 1 Li at 1.93 Å, 1 Sn at 2.13 Å
O ×2 at 0.5126 0.9006 0.3120; neighbours 2 B at 1.39–1.45 Å, 1 Li at 1.95 Å
O ×2 at 0.1516 0.2413 0.6213; neighbours 1 B at 1.33 Å, 3 Li at 1.91–2.10 Å
O ×2 at 0.8262 0.8901 0.6961; neighbours 2 B at 1.37–1.46 Å, 1 Li at 1.92 Å
O ×2 at 0.5814 0.6727 0.5199; neighbours 2 B at 1.38 Å
O ×2 at 0.7882 0.8730 0.9465; neighbours 2 B at 1.39 Å
Volume 210.8 Å³ per formula unit, formation energy -1106 kcal/mol

---

### Li3SnB2O6
Space group Pc (No. 7), 48 atoms in the conventional cell
Cell: a = 9.129 Å, b = 6.090 Å, c = 9.871 Å, β = 115.56 °
Li ×2 at 0.3799 0.9823 0.0268; neighbours 4 O at 1.96–2.10 Å
Li ×2 at 0.3135 0.6716 0.8395; neighbours 4 O at 1.88–1.95 Å
Li ×2 at 0.6059 0.5193 0.4956; neighbours 4 O at 1.91–2.08 Å
Li ×2 at 0.1495 0.4697 0.9487; neighbours 4 O at 1.99–2.00 Å
Li ×2 at 0.8537 0.9797 0.5514; neighbours 4 O at 1.80–2.12 Å
Li ×2 at 0.7022 0.1843 0.6653; neighbours 4 O at 1.85–2.06 Å
Sn ×2 at 0.2059 0.2064 0.7140; neighbours 6 O at 2.26–2.74 Å
Sn ×2 at 0.7911 0.6961 0.8153; neighbours 6 O at 2.01–2.21 Å
B ×2 at 0.5499 0.1017 0.3323; neighbours 3 O at 1.34–1.41 Å
B ×2 at 0.4664 0.5790 0.1831; neighbours 3 O at 1.35–1.41 Å
B ×2 at 0.9596 0.5753 0.6155; neighbours 3 O at 1.35–1.41 Å
B ×2 at 0.0156 0.0822 0.8555; neighbours 3 O at 1.34–1.40 Å
O ×2 at 0.6263 0.5399 0.2023; neighbours 1 B at 1.41 Å, 2 Li at 1.91–2.00 Å, 1 Sn at 2.03 Å
O ×2 at 0.5893 0.0665 0.2120; neighbours 1 B at 1.40 Å, 2 Li at 2.00–2.06 Å, 1 Sn at 2.21 Å
O ×2 at 0.6721 0.2216 0.4477; neighbours 1 B at 1.41 Å, 3 Li at 2.03–2.12 Å, 1 Sn at 2.09 Å
O ×2 at 0.3562 0.6419 0.0449; neighbours 1 B at 1.35 Å, 3 Li at 1.90–2.10 Å, 1 Sn at 2.74 Å
O ×2 at 0.4294 0.5669 0.3033; neighbours 1 B at 1.37 Å, 2 Li at 1.91 Å, 1 Sn at 2.30 Å
O ×2 at 0.9458 0.5118 0.4745; neighbours 1 B at 1.40 Å, 1 Li at 1.99 Å, 1 Sn at 2.04 Å
O ×2 at 0.1773 0.1475 0.9270; neighbours 1 B at 1.39 Å, 2 Li at 1.96–2.00 Å, 1 Sn at 2.26 Å
O ×2 at 0.4148 0.0448 0.3448; neighbours 1 B at 1.34 Å, 2 Li at 1.95 Å, 1 Sn at 2.35 Å
O ×2 at 0.1013 0.5590 0.7398; neighbours 1 B at 1.35 Å, 2 Li at 1.88–1.99 Å, 1 Sn at 2.41 Å
O ×2 at 0.9214 0.1522 0.7159; neighbours 1 B at 1.34 Å, 2 Li at 1.80–1.85 Å, 1 Sn at 2.63 Å
O ×2 at 0.8244 0.6794 0.6215; neighbours 1 B at 1.41 Å, 2 Li at 2.01–2.08 Å, 1 Sn at 2.06 Å
O ×2 at 0.9486 0.9380 0.9235; neighbours 1 B at 1.40 Å, 1 Li at 1.88 Å, 1 Sn at 2.01 Å
Volume 123.8 Å³ per formula unit, formation energy -655 kcal/mol

---

### Li2Sr4B12O23
Space group P2_1/c (No. 14), 82 atoms in the conventional cell
Cell: a = 6.440 Å, b = 8.462 Å, c = 15.243 Å, β = 102.06 °
Sr ×4 at 0.5328 0.8273 0.2262; neighbours 10 O at 2.57–3.20 Å
Sr ×4 at 0.1093 0.9835 0.3862; neighbours 9 O at 2.51–2.82 Å
Li ×4 at 0.1561 0.8053 0.0255; neighbours 5 O at 1.90–2.45 Å
B ×4 at 0.4350 0.6537 0.4243; neighbours 3 O at 1.35–1.40 Å
B ×4 at 0.7487 0.8298 0.0399; neighbours 3 O at 1.34–1.39 Å
B ×4 at 0.0247 0.8805 0.1842; neighbours 4 O at 1.45–1.54 Å
B ×4 at 0.7848 0.6041 0.3826; neighbours 4 O at 1.44–1.49 Å
B ×4 at 0.0763 0.6640 0.3085; neighbours 4 O at 1.44–1.56 Å
B ×4 at 0.5970 0.0413 0.4265; neighbours 3 O at 1.35–1.44 Å
O ×4 at 0.1714 0.9388 0.1305; neighbours 2 B at 1.45 Å, 1 Li at 1.95 Å, 1 Sr at 2.65 Å
O ×4 at 0.5246 0.5332 0.1571; neighbours 1 B at 1.35 Å, 3 Sr at 2.57–2.70 Å
O ×4 at 0.2234 0.6753 0.4033; neighbours 2 B at 1.35–1.56 Å, 1 Li at 2.00 Å, 1 Sr at 2.71 Å
O ×4 at 0.5287 0.8371 0.0158; neighbours 2 B at 1.39 Å, 1 Li at 2.45 Å, 1 Sr at 3.20 Å
O ×4 at 0.8702 0.7102 0.3254; neighbours 2 B at 1.44–1.46 Å, 2 Sr at 2.57–2.82 Å
O ×4 at 0.8039 0.0857 0.4484; neighbours 1 B at 1.36 Å, 1 Li at 1.91 Å, 2 Sr at 2.51–2.53 Å
O ×4 at 0.8656 0.8514 0.9775; neighbours 2 B at 1.34–1.48 Å, 1 Li at 1.90 Å
O ×4 at 0.1487 0.7773 0.2515; neighbours 2 B at 1.44–1.45 Å, 2 Sr at 2.62–2.75 Å
O ×4 at 0.9217 0.0054 0.2251; neighbours 2 B at 1.44–1.46 Å, 2 Sr at 2.51–2.93 Å
O ×2 at 0.5000 0.0000 0.5000; neighbours 2 B at 1.44 Å, 2 Sr at 2.75 Å
O ×4 at 0.8393 0.7897 0.1259; neighbours 2 B at 1.36–1.54 Å, 2 Sr at 2.62–2.76 Å
O ×4 at 0.5497 0.6248 0.3610; neighbours 2 B at 1.35–1.49 Å, 2 Sr at 2.66–2.84 Å
Volume 406.2 Å³ per formula unit, formation energy -2795 kcal/mol

---

### LiSrY2B3O9
Space group P321 (No. 150), 48 atoms in the conventional cell
Cell: a = 10.278 Å, c = 6.364 Å
Sr ×3 at 0.0000 0.5078 0.0000; neighbours 10 O at 2.61–2.78 Å
Li ×3 at 0.0000 0.5060 0.5000; neighbours 6 O at 1.91–2.21 Å
Y ×6 at 0.1849 0.8288 0.6370; neighbours 8 O at 2.24–2.42 Å
B ×6 at 0.1936 0.8147 0.1959; neighbours 3 O at 1.35–1.39 Å
B ×2 at 0.3333 0.6667 0.6650; neighbours 3 O at 1.37 Å
B ×1 at 0.0000 0.0000 0.5000; neighbours 3 O at 1.36 Å
O ×6 at 0.9298 0.6410 0.6882; neighbours 1 B at 1.39 Å, 1 Li at 2.21 Å, 2 Y at 2.38 Å, 1 Sr at 2.71 Å
O ×6 at 0.9237 0.3155 0.6923; neighbours 1 B at 1.39 Å, 1 Li at 2.10 Å, 2 Y at 2.39–2.42 Å, 1 Sr at 2.61 Å
O ×6 at 0.2000 0.8041 0.9844; neighbours 1 B at 1.35 Å, 1 Y at 2.24 Å, 2 Sr at 2.69–2.78 Å
O ×6 at 0.1799 0.5937 0.6627; neighbours 1 B at 1.37 Å, 1 Li at 1.91 Å, 2 Y at 2.40 Å, 1 Sr at 2.68 Å
O ×3 at 0.1322 0.0000 0.5000; neighbours 1 B at 1.36 Å, 2 Y at 2.26 Å
Volume 194.1 Å³ per formula unit, formation energy -1220 kcal/mol

---

### Li2TiB2O6
Space group P2_1/c (No. 14), 44 atoms in the conventional cell
Cell: a = 5.021 Å, b = 8.819 Å, c = 11.331 Å, β = 115.72 °
Li ×4 at 0.2083 0.3251 0.3882; neighbours 5 O at 1.92–2.22 Å
Li ×4 at 0.7344 0.0152 0.9030; neighbours 4 O at 1.92–2.03 Å
Ti ×4 at 0.7192 0.6760 0.8570; neighbours 5 O at 1.81–2.02 Å
B ×4 at 0.2062 0.6575 0.3709; neighbours 3 O at 1.33–1.40 Å
B ×4 at 0.7221 0.3369 0.8801; neighbours 3 O at 1.37 Å
O ×4 at 0.9834 0.6785 0.0387; neighbours 1 B at 1.37 Å, 1 Ti at 1.90 Å, 1 Li at 1.99 Å
O ×4 at 0.4962 0.3242 0.6023; neighbours 1 B at 1.40 Å, 1 Ti at 1.88 Å, 2 Li at 2.03–2.22 Å
O ×4 at 0.8928 0.0323 0.0964; neighbours 1 B at 1.33 Å, 3 Li at 1.92–1.99 Å
O ×4 at 0.4527 0.7111 0.6650; neighbours 1 B at 1.37 Å, 2 Li at 1.96–2.06 Å, 1 Ti at 2.02 Å
O ×4 at 0.3968 0.9791 0.6609; neighbours 1 B at 1.38 Å, 1 Ti at 1.81 Å
O ×4 at 0.9751 0.2825 0.1879; neighbours 1 B at 1.40 Å, 1 Ti at 1.85 Å, 1 Li at 2.09 Å
Volume 113.0 Å³ per formula unit, formation energy -700 kcal/mol

---

### Li3TiB2O6
Space group P-1 (No. 2), 24 atoms in the conventional cell
Cell: a = 5.096 Å, b = 5.879 Å, c = 7.489 Å, α = 79.08 °, β = 89.88 °, γ = 87.21 °
Li ×2 at 0.1926 0.8200 0.8590; neighbours 4 O at 1.84–2.06 Å
Li ×2 at 0.3316 0.0024 0.2132; neighbours 5 O at 1.90–2.42 Å
Li ×2 at 0.3863 0.7587 0.5537; neighbours 5 O at 1.96–2.42 Å
Ti ×2 at 0.1241 0.5351 0.2134; neighbours 6 O at 1.87–2.29 Å
B ×2 at 0.1539 0.1756 0.5740; neighbours 3 O at 1.35–1.39 Å
B ×2 at 0.3452 0.3561 0.9017; neighbours 3 O at 1.36–1.40 Å
O ×2 at 0.0977 0.7877 0.3632; neighbours 1 B at 1.39 Å, 2 Li at 1.97–2.03 Å, 1 Ti at 2.02 Å
O ×2 at 0.2701 0.5240 0.7556; neighbours 1 B at 1.37 Å, 2 Li at 1.96–2.06 Å, 1 Ti at 2.06 Å
O ×2 at 0.1414 0.2829 0.0218; neighbours 1 B at 1.40 Å, 2 Li at 1.99–2.16 Å, 2 Ti at 2.25–2.29 Å
O ×2 at 0.2251 0.2871 0.4008; neighbours 1 B at 1.39 Å, 1 Ti at 1.87 Å, 2 Li at 2.01–2.42 Å
O ×2 at 0.3332 0.0274 0.6720; neighbours 1 B at 1.35 Å, 4 Li at 1.84–2.42 Å
O ×2 at 0.4016 0.7284 0.0682; neighbours 1 B at 1.36 Å, 2 Li at 1.87–2.12 Å, 1 Ti at 2.04 Å
Volume 110.0 Å³ per formula unit, formation energy -745 kcal/mol

---

### Li6TiB3O9
Space group P2_1/c (No. 14), 76 atoms in the conventional cell
Cell: a = 6.962 Å, b = 15.953 Å, c = 6.417 Å, β = 105.19 °
Li ×4 at 0.9314 0.9951 0.3211; neighbours 4 O at 1.82–1.88 Å
Li ×4 at 0.8679 0.5557 0.4115; neighbours 4 O at 1.86–2.06 Å
Li ×4 at 0.6897 0.4669 0.0534; neighbours 5 O at 1.90–2.31 Å
Li ×4 at 0.7281 0.7076 0.3602; neighbours 5 O at 1.85–2.28 Å
Li ×4 at 0.5735 0.2929 0.0478; neighbours 5 O at 1.89–2.23 Å
Li ×4 at 0.5367 0.9683 0.1683; neighbours 4 O at 1.86–2.16 Å
Ti ×4 at 0.9182 0.1865 0.3436; neighbours 8 O at 2.09–2.65 Å
B ×4 at 0.9123 0.3629 0.3439; neighbours 3 O at 1.36–1.38 Å
B ×4 at 0.7239 0.8743 0.4998; neighbours 3 O at 1.36–1.37 Å
B ×4 at 0.5637 0.1188 0.1940; neighbours 3 O at 1.36 Å
O ×4 at 0.0122 0.6681 0.4510; neighbours 1 B at 1.37 Å, 2 Li at 2.01–2.04 Å, 2 Ti at 2.09–2.65 Å
O ×4 at 0.8953 0.5793 0.0359; neighbours 1 B at 1.37 Å, 3 Li at 1.88–2.31 Å, 1 Ti at 2.16 Å
O ×4 at 0.8958 0.4472 0.3157; neighbours 1 B at 1.36 Å, 4 Li at 1.83–2.06 Å
O ×4 at 0.8703 0.3063 0.1759; neighbours 1 B at 1.38 Å, 1 Li at 2.02 Å, 2 Ti at 2.17–2.25 Å
O ×4 at 0.7577 0.7077 0.0639; neighbours 1 B at 1.37 Å, 3 Li at 1.85–2.23 Å, 1 Ti at 2.20 Å
O ×4 at 0.7343 0.0731 0.2789; neighbours 1 B at 1.38 Å, 3 Li at 1.82–2.16 Å, 1 Ti at 2.19 Å
O ×4 at 0.5852 0.2025 0.2409; neighbours 1 B at 1.37 Å, 3 Li at 1.89–2.11 Å, 1 Ti at 2.25 Å
O ×4 at 0.6051 0.5801 0.4227; neighbours 1 B at 1.36 Å, 4 Li at 1.89–2.28 Å
O ×4 at 0.4587 0.4091 0.0805; neighbours 1 B at 1.36 Å, 4 Li at 1.86–2.29 Å
Volume 171.9 Å³ per formula unit, formation energy -1140 kcal/mol